Crystal structures (computed, ±3 kJ/mol per atom)

### Cd2P3Cl
Space group C2/c (No. 15), 24 atoms in the conventional cell
Cell: a = 7.961 Å, b = 8.971 Å, c = 7.529 Å, β = 100.99 °
Cd ×8 at 0.2426 0.1530 0.2888; neighbours 3 P at 2.51–2.62 Å, 1 Cl at 2.68 Å
P ×4 at 0.0000 0.1972 0.7500; neighbours 2 P at 2.19 Å, 2 Cd at 2.51 Å
P ×8 at 0.1177 0.0459 0.9668; neighbours 2 P at 2.19 Å, 2 Cd at 2.55–2.62 Å
Cl ×4 at 0.5000 0.8637 0.2500; neighbours 2 Cd at 2.68 Å
Volume 132.0 Å³ per formula unit, formation energy -263 kJ/mol

### Cd7P4Cl6
Space group Pa-3 (No. 205), 68 atoms in the conventional cell
Cell: a = 11.890 Å
Cd ×4 at 0.5000 0.0000 0.0000; neighbours 6 Cl at 2.64 Å
Cd ×24 at 0.5155 0.7761 0.7337; neighbours 2 P at 2.47 Å, 2 Cl at 2.72–2.99 Å
P ×8 at 0.7128 0.7872 0.2128; neighbours 1 P at 2.18 Å, 3 Cd at 2.48 Å
P ×8 at 0.8188 0.6812 0.3188; neighbours 1 P at 2.18 Å, 3 Cd at 2.47 Å
Cl ×24 at 0.4621 0.5222 0.7178; neighbours 3 Cd at 2.64–2.99 Å
Volume 420.2 Å³ per formula unit, formation energy -1303 kJ/mol